## Lowest-energy products of mixtures of solids, 0 K (computed)

Pr2S3 + ReS2: no products of lower energy found

3 Hg2Br2 + 2 Tb → 6 Hg + 2 TbBr3
Formation energies (kcal/mol): Hg2Br2 -45.5; Tb 0.0; Hg 0.0; TbBr3 -186.8.
ΔE = 6×(0.0) + 2×(-186.8) − 3×(-45.5) − 2×(0.0) ≈ -237 ± 6 kcal/mol

3 PdCl2 + 2 Eu → 3 Pd + 2 EuCl3
Formation energies (kcal/mol): PdCl2 -43; Eu 0; Pd 0; EuCl3 -222.
ΔE = 3×(0) + 2×(-222) − 3×(-43) − 2×(0) = -315 ± 5 kcal/mol

AlF3 + RhF3: no products of lower energy found

AgCl + FeCl2: no products of lower energy found

PrBr3 + Fe: no products of lower energy found

Ac2S3 + MoS2: no products of lower energy found

ReF7 + InF3: no products of lower energy found

## Crystal structures (±0.07 eV per atom)

### PrPS4
Space group I4_1/acd (No. 142), 96 atoms in the conventional cell, origin choice 2
Cell: a = 10.843 Å, c = 19.251 Å
Pr ×8 at 0.5000 0.7500 0.8750; neighbours 8 S at 2.89–3.04 Å
Pr ×8 at 0.0000 0.2500 0.1250; neighbours 8 S at 2.93–2.97 Å
P ×16 at 0.5369 0.5000 0.2500; neighbours 4 S at 2.03 Å
S ×32 at 0.5922 0.1117 0.9979; neighbours 1 P at 2.03 Å, 2 Pr at 2.97–3.04 Å
S ×32 at 0.7478 0.8198 0.9131; neighbours 1 P at 2.03 Å, 2 Pr at 2.89–2.93 Å
Volume 141.5 Å³ per formula unit, formation energy -7.63 eV per formula unit

### Bi5TiNbWO15
Space group C2 (No. 5), 92 atoms in the conventional cell
Cell: a = 41.667 Å, b = 5.452 Å, c = 5.409 Å, β = 97.17 °
Ti ×4 at 0.3026 0.5087 0.7980; neighbours 6 O at 1.78–2.22 Å
Nb ×4 at 0.1971 0.5088 0.7000; neighbours 6 O at 1.84–2.24 Å
Bi ×4 at 0.3699 0.9427 0.8557; neighbours 6 O at 2.18–2.57 Å
Bi ×4 at 0.1300 0.9505 0.5972; neighbours 6 O at 2.18–2.54 Å
Bi ×4 at 0.2486 0.9566 0.7608; neighbours 8 O at 2.22–2.68 Å
Bi ×4 at 0.4316 0.4422 0.9582; neighbours 6 O at 2.15–2.54 Å
Bi ×4 at 0.0688 0.4478 0.5873; neighbours 6 O at 2.17–2.51 Å
W ×2 at 0.5000 0.9735 0.0000; neighbours 6 O at 1.79–2.12 Å
W ×2 at 0.0000 0.9735 0.5000; neighbours 6 O at 1.79–2.12 Å
O ×4 at 0.4004 0.2246 0.6685; neighbours 4 Bi at 2.18–2.51 Å
O ×4 at 0.0995 0.2253 0.3588; neighbours 4 Bi at 2.18–2.54 Å
O ×4 at 0.2901 0.2546 0.5668; neighbours 1 Ti at 1.89 Å, 1 Nb at 2.09 Å, 2 Bi at 2.50–2.68 Å
O ×4 at 0.2099 0.2512 0.4921; neighbours 1 Nb at 1.92 Å, 1 Ti at 2.07 Å, 2 Bi at 2.59 Å
O ×4 at 0.0080 0.2646 0.2554; neighbours 2 W at 1.79–2.12 Å
O ×4 at 0.4919 0.2646 0.7402; neighbours 2 W at 1.79–2.12 Å
O ×4 at 0.4008 0.7302 0.1417; neighbours 4 Bi at 2.17–2.53 Å
O ×4 at 0.0990 0.7295 0.8308; neighbours 4 Bi at 2.15–2.54 Å
O ×4 at 0.2501 0.5547 0.8228; neighbours 2 Bi at 2.22–2.31 Å, 1 Ti at 2.22 Å, 1 Nb at 2.24 Å
O ×4 at 0.3451 0.5281 0.7856; neighbours 1 Ti at 1.78 Å, 2 Bi at 2.46–2.50 Å
O ×4 at 0.1534 0.5209 0.5992; neighbours 1 Nb at 1.84 Å, 2 Bi at 2.54–2.57 Å
O ×4 at 0.3014 0.8278 0.9992; neighbours 1 Nb at 1.90 Å, 1 Ti at 2.06 Å, 1 Bi at 2.51 Å
O ×4 at 0.1992 0.8316 0.9006; neighbours 1 Ti at 1.90 Å, 1 Nb at 2.06 Å, 1 Bi at 2.38 Å
O ×4 at 0.4568 0.0439 0.0339; neighbours 1 W at 1.87 Å, 2 Bi at 2.43–2.48 Å
O ×4 at 0.0431 0.0429 0.6168; neighbours 1 W at 1.87 Å, 2 Bi at 2.47 Å
Volume 304.8 Å³ per formula unit, formation energy -45.10 eV per formula unit

### UP2
Space group I4mm (No. 107), 24 atoms in the conventional cell
Cell: a = 5.364 Å, c = 15.562 Å
U ×4 at 0.5000 0.0000 0.7805; neighbours 9 P at 2.73–2.91 Å, 8 U at 3.79–4.44 Å
U ×2 at 0.5000 0.5000 0.9906; neighbours 9 P at 2.72–2.86 Å, 8 U at 3.80–4.23 Å
U ×2 at 0.5000 0.5000 0.5076; neighbours 9 P at 2.78–2.94 Å, 8 U at 3.80–4.44 Å
P ×4 at 0.0000 0.5000 0.9600; neighbours 5 U at 2.72–2.79 Å
P ×2 at 0.5000 0.5000 0.8137; neighbours 5 U at 2.73–2.75 Å
P ×8 at 0.2220 0.2220 0.6392; neighbours 2 P at 2.38 Å, 4 U at 2.86–2.94 Å
P ×2 at 0.0000 0.0000 0.8258; neighbours 5 U at 2.77–2.83 Å
Volume 56.0 Å³ per formula unit, formation energy -3.06 eV per formula unit

## Lowest-energy products of mixtures of solids, 0 K

Pr2S3 + Pb: no products of lower energy found

SnTe + EuTe: no products of lower energy found

3 Pr2S3 + 2 Ac -> Ac2S3 + 6 PrS
Formation energies (kcal/mol): Pr2S3 -280; Ac 0; Ac2S3 -287; PrS -109.
ΔE = 1×(-287) + 6×(-109) − 3×(-280) − 2×(0) = -101 ± 30 kcal/mol

PdTe2 + 3 Hg -> PdHg + 2 HgTe
Formation energies (kcal/mol): PdTe2 -25; Hg 0; PdHg -17; HgTe -9.
ΔE = 1×(-17) + 2×(-9) − 1×(-25) − 3×(0) = -10 ± 5 kcal/mol

Sb2O5 + P2O5 -> 2 SbPO5
Formation energies (kcal/mol): Sb2O5 -243; P2O5 -364; SbPO5 -330.
ΔE = 2×(-330) − 1×(-243) − 1×(-364) = -53 ± 5 kcal/mol

RuTe2 + BaTe: no products of lower energy found

NiF2 + Cu: no products of lower energy found

GeO2 + Y2O3 -> Y2GeO5
Formation energies (kcal/mol): GeO2 -138.6; Y2O3 -459.8; Y2GeO5 -613.2.
ΔE = 1×(-613.2) − 1×(-138.6) − 1×(-459.8) ≈ -15 ± 3 kcal/mol

2 SnF2 + Th -> 2 Sn + ThF4
Formation energies (kcal/mol): SnF2 -163; Th 0; Sn 0; ThF4 -505.
ΔE = 2×(0) + 1×(-505) − 2×(-163) − 1×(0) = -179 ± 3 kcal/mol

Y2S3 + Li2S -> 2 LiYS2
Formation energies (kcal/mol): Y2S3 -281; Li2S -107; LiYS2 -199.
ΔE = 2×(-199) − 1×(-281) − 1×(-107) = -10 ± 4 kcal/mol

PrBr3 + Tb: no products of lower energy found

NdN + GdN: no products of lower energy found

Pr2S3 + Re: no products of lower energy found
RuSe2 + W -> Ru + WSe2   -5 ± 4 kcal/mol

## Crystal structure (±3 kJ/mol per atom)

Pr3Mn2Sb3O14
Space group R-3m (No. 166), 66 atoms in the conventional cell
Cell: a = 7.461 Å, c = 17.577 Å
Pr ×9 at 0.8333 0.6667 0.6667; neighbours 8 O at 2.34–2.64 Å
Mn ×3 at 0.6667 0.3333 0.3333; neighbours 6 O at 2.17 Å
Mn ×3 at 0.0000 0.0000 0.5000; neighbours 8 O at 2.03–2.61 Å
Sb ×9 at 0.5000 0.0000 0.5000; neighbours 6 O at 1.93–2.00 Å
O ×6 at 0.0000 0.0000 0.6154; neighbours 1 Mn at 2.03 Å, 3 Pr at 2.34 Å
O ×18 at 0.7993 0.2007 0.5185; neighbours 2 Sb at 2.00 Å, 1 Mn at 2.61 Å, 1 Pr at 2.64 Å
O ×18 at 0.1845 0.8155 0.7241; neighbours 1 Sb at 1.93 Å, 1 Mn at 2.17 Å, 2 Pr at 2.49 Å
Volume 282.5 Å³ per formula unit, formation energy -5516 kJ/mol
Same arrangement of atoms: La3Mn2Sb3O14

## Crystal structure (±0.05 eV/atom)

PrFe4Sb12
Space group Im-3 (No. 204), 34 atoms in the conventional cell
Cell: a = 9.077 Å
Pr ×2 at 0.0000 0.0000 0.0000
Fe ×8 at 0.2500 0.2500 0.7500
Sb ×24 at 0.3390 0.5000 0.8362
Volume 373.9 Å³ per formula unit, formation energy -0.251 eV/atom

## Crystal structures (±1.2 kcal/mol per atom)

Pr4Sb3
Space group I-43d (No. 220), 28 atoms in the conventional cell
Cell: a = 9.407 Å
Pr ×16 at 0.1783 0.8217 0.3217
Sb ×12 at 0.2500 0.8750 0.0000
Volume 208.1 Å³ per formula unit, formation energy -209 kcal/mol
Same arrangement of atoms: Pu4Sb3, Nd4Sb3, Sc4C3, Ce4Ge3

PrSb
Space group P4/mmm (No. 123), 2 atoms in the conventional cell
Cell: a = 4.061 Å, c = 3.376 Å
Pr ×1 at 0.5000 0.5000 0.0000
Sb ×1 at 0.0000 0.0000 0.5000
Volume 55.7 Å³ per formula unit, formation energy -54 kcal/mol
Same arrangement of atoms: CeSb

PrSb3
Space group Pm-3m (No. 221), 4 atoms in the conventional cell
Cell: a = 4.738 Å
Pr ×1 at 0.0000 0.0000 0.0000
Sb ×3 at 0.0000 0.5000 0.5000
Volume 106.4 Å³ per formula unit, formation energy -57 kcal/mol